## Crystal structures (calculated, machine-learned potential, ±0.05 eV/atom)

### Ta6Zn7
Space group R-3m (No. 166), 39 atoms in the conventional cell
Cell: a = 5.023 Å, c = 27.433 Å
Ta ×6 at 0.0000 0.0000 0.8351
Ta ×6 at 0.6667 0.3333 0.9827
Ta ×6 at 0.6667 0.3333 0.8787
Zn ×3 at 0.0000 0.0000 0.0000
Zn ×18 at 0.6719 0.8360 0.7420
Volume 199.8 Å³ per formula unit, formation energy −0.115 eV/atom
Same arrangement of atoms: Nb6Ni7, Nb6Cr7, W6Co7, Mo6Fe7

---

### Tb
Space group R-3m (No. 166), 9 atoms in the conventional cell
Cell: a = 3.551 Å, c = 25.698 Å
Tb ×3 at 0.0000 0.0000 0.0000
Tb ×6 at 0.6667 0.3333 0.1114
Volume 31.2 Å³ per formula unit, formation energy 0.005 eV/atom
Same arrangement of atoms: Dy, Mg, Sr, Pm

---

### TbTe3
Space group Cm (No. 8), 8 atoms in the conventional cell
Cell: a = 8.082 Å, b = 8.094 Å, c = 4.392 Å, β = 117.10 °
Tb ×2 at 0.5754 0.5000 0.2785
Te ×4 at 0.2219 0.7534 0.9046
Te ×2 at 0.9804 0.5000 0.4126
Volume 127.9 Å³ per formula unit, formation energy −0.895 eV/atom

---

### Tb5Te9
Space group P1 (No. 1), 56 atoms in the conventional cell
Cell: a = 11.469 Å, b = 11.723 Å, c = 14.072 Å, α = 82.34 °, β = 86.68 °, γ = 85.71 °
Tb ×1 at 0.0613 0.9309 0.9161
Tb ×1 at 0.4932 0.9591 0.1526
Tb ×1 at 0.3098 0.8328 0.7394
Tb ×1 at 0.4564 0.7648 0.4509
Tb ×1 at 0.5762 0.8305 0.8852
Tb ×1 at 0.8194 0.7551 0.2187
Tb ×1 at 0.9729 0.7604 0.6074
Tb ×1 at 0.2374 0.5117 0.7338
Tb ×1 at 0.1301 0.6015 0.2738
Tb ×1 at 0.4711 0.5776 0.2218
Tb ×1 at 0.4736 0.4049 0.9781
Tb ×1 at 0.7600 0.3719 0.3261
Tb ×1 at 0.7638 0.4742 0.7428
Tb ×1 at 0.0329 0.2423 0.5951
Tb ×1 at 0.1149 0.3249 0.1287
Tb ×1 at 0.3664 0.1404 0.8266
Tb ×1 at 0.3947 0.2371 0.3690
Tb ×1 at 0.7382 0.1162 0.6945
Tb ×1 at 0.7869 0.1792 0.9914
Tb ×1 at 0.0968 0.9681 0.2365
Te ×1 at 0.9658 0.1895 0.3044
Te ×1 at 0.7556 0.0131 0.1919
Te ×1 at 0.3398 0.0004 0.4762
Te ×1 at 0.3276 0.9074 0.9566
Te ×1 at 0.7704 0.7320 0.7536
Te ×1 at 0.6204 0.7364 0.0884
Te ×1 at 0.6948 0.6838 0.5790
Te ×1 at 0.0877 0.7134 0.8178
Te ×1 at 0.3200 0.7952 0.2653
Te ×1 at 0.9809 0.7774 0.3820
Te ×1 at 0.7350 0.4398 0.9616
Te ×1 at 0.6551 0.6140 0.3634
Te ×1 at 0.4571 0.6210 0.8235
Te ×1 at 0.0503 0.7897 0.1095
Te ×1 at 0.2416 0.7207 0.5740
Te ×1 at 0.4576 0.4501 0.6023
Te ×1 at 0.3309 0.4936 0.4035
Te ×1 at 0.0073 0.4991 0.6252
Te ×1 at 0.9200 0.5096 0.1827
Te ×1 at 0.7846 0.3561 0.5446
Te ×1 at 0.0355 0.1200 0.0460
Te ×1 at 0.5552 0.3189 0.7657
Te ×1 at 0.2783 0.5250 0.1024
Te ×1 at 0.2294 0.3409 0.9140
Te ×1 at 0.1249 0.3311 0.3742
Te ×1 at 0.5678 0.3328 0.2013
Te ×1 at 0.9063 0.2474 0.7939
Te ×1 at 0.3046 0.2689 0.6265
Te ×1 at 0.5323 0.1430 0.9858
Te ×1 at 0.1649 0.0560 0.7285
Te ×1 at 0.7995 0.9594 0.8890
Te ×1 at 0.6429 0.1958 0.4787
Te ×1 at 0.2955 0.1382 0.2014
Te ×1 at 0.9262 0.0190 0.5682
Te ×1 at 0.5562 0.9966 0.3583
Te ×1 at 0.5216 0.9813 0.7023
Volume 466.9 Å³ per formula unit, formation energy −1.343 eV/atom

---

### TbTe2
Space group I4/mmm (No. 139), 6 atoms in the conventional cell
Cell: a = 3.945 Å, c = 10.540 Å
Tb ×2 at 0.0000 0.0000 0.0000
Te ×4 at 0.0000 0.0000 0.6498
Volume 82.0 Å³ per formula unit, formation energy −1.218 eV/atom

---

### TbTe
Space group Fm-3m (No. 225), 8 atoms in the conventional cell
Cell: a = 6.105 Å
Tb ×4 at 0.5000 0.5000 0.0000
Te ×4 at 0.0000 0.5000 0.0000
Volume 56.9 Å³ per formula unit, formation energy −1.559 eV/atom
Same arrangement of atoms: SrTe, CeTe, LaTe, KGe

---

### TbTe3
Space group Cmcm (No. 63), 16 atoms in the conventional cell
Cell: a = 4.296 Å, b = 25.269 Å, c = 4.298 Å
Tb ×4 at 0.5000 0.8309 0.2500
Te ×4 at 0.0000 0.5713 0.2500
Te ×4 at 0.0000 0.9286 0.2500
Te ×4 at 0.5000 0.7054 0.2500
Volume 116.6 Å³ per formula unit, formation energy −1.097 eV/atom

---

### Tb3Te
Space group I4/mmm (No. 139), 8 atoms in the conventional cell
Cell: a = 4.561 Å, c = 10.562 Å
Tb ×4 at 0.5000 0.0000 0.7500
Tb ×2 at 0.0000 0.0000 0.5000
Te ×2 at 0.0000 0.0000 0.0000
Volume 109.8 Å³ per formula unit, formation energy −0.548 eV/atom
Same arrangement of atoms: Y3Ge, Th3Rh, Hf3Ga

---

## Polymorphs of Zr3Ta (±0.6 kcal/mol)

A) P6_3/mmc, 86.8 Å³ per formula unit, relative energy 0.0 kcal/mol
   Zr: 8 Zr at 3.06–3.23 Å, 4 Ta at 3.09–3.14 Å
   Ta: 12 Zr at 3.09–3.14 Å
B) Pm-3m, 86.6 Å³ per formula unit, relative energy 2.3 kcal/mol
   Zr: 8 Zr at 3.13 Å, 4 Ta at 3.13 Å
   Ta: 12 Zr at 3.13 Å

---

## Polymorphs of Na3ZrTaSi3O12 (±13 kJ/mol)

a) Cc, 259.1 Å³ per formula unit, energy above the lowest 1.8 kJ/mol; a = 15.625 Å, b = 9.029 Å, c = 22.038 Å, β = 90.4 °
   Na: 6 to 8 O at 2.32–3.04 Å
   Zr: 6 O at 1.96–2.15 Å
   Ta: 6 O at 1.90–2.06 Å
   Si: 4 O at 1.59–1.66 Å
   O: 1 Si at 1.59–1.66 Å, 0 to 1 Zr at 1.96–2.15 Å, 0 to 3 Na at 2.32–3.04 Å, 0 to 1 Ta at 1.90–2.06 Å
b) Cc, 259.1 Å³ per formula unit, energy above the lowest 0.0 kJ/mol; a = 15.604 Å, b = 9.041 Å, c = 8.965 Å, β = 125.0 °
   Na: 6 to 8 O at 2.32–2.99 Å
   Zr: 6 O at 1.97–2.14 Å
   Ta: 6 O at 1.90–2.05 Å
   Si: 4 O at 1.60–1.66 Å
   O: 1 Si at 1.60–1.66 Å, 0 to 1 Zr at 1.97–2.14 Å, 0 to 3 Na at 2.32–2.99 Å, 0 to 1 Ta at 1.90–2.05 Å

---

## Crystal structures (±1.2 kcal/mol per atom)

### NaZrTaSi2SO12
Space group Cc (No. 9), 72 atoms in the conventional cell
Cell: a = 15.326 Å, b = 8.823 Å, c = 9.100 Å, β = 124.82 °
Na ×4 at 0.2593 0.2198 0.4992; neighbours 6 O at 2.34–2.83 Å
Zr ×4 at 0.1050 0.2355 0.0733; neighbours 6 O at 1.93–2.27 Å
Ta ×4 at 0.3887 0.2493 0.9312; neighbours 6 O at 1.90–2.08 Å
Si ×4 at 0.4942 0.4570 0.7514; neighbours 4 O at 1.60–1.65 Å
Si ×4 at 0.3576 0.8970 0.7516; neighbours 4 O at 1.58–1.65 Å
S ×4 at 0.1445 0.3869 0.7477; neighbours 4 O at 1.44–1.49 Å
O ×4 at 0.5679 0.5545 0.9295; neighbours 1 Si at 1.60 Å, 1 Zr at 1.93 Å
O ×4 at 0.4707 0.8459 0.9187; neighbours 1 Si at 1.58 Å, 1 Zr at 1.96 Å
O ×4 at 0.6530 0.8498 0.9097; neighbours 1 S at 1.44 Å, 1 Zr at 2.24 Å
O ×4 at 0.9298 0.9261 0.0792; neighbours 1 Si at 1.65 Å, 1 Ta at 1.92 Å
O ×4 at 0.0444 0.6692 0.0856; neighbours 1 S at 1.48 Å, 1 Ta at 2.08 Å
O ×4 at 0.8519 0.6386 0.0678; neighbours 1 Si at 1.65 Å, 1 Ta at 1.90 Å
O ×4 at 0.0730 0.1560 0.2414; neighbours 1 Si at 1.61 Å, 1 Zr at 1.98 Å, 1 Na at 2.51 Å
O ×4 at 0.1564 0.4513 0.2383; neighbours 1 S at 1.45 Å, 1 Zr at 2.27 Å, 1 Na at 2.83 Å
O ×4 at 0.2640 0.1876 0.2480; neighbours 1 Si at 1.60 Å, 1 Zr at 2.05 Å, 1 Na at 2.35 Å
O ×4 at 0.4093 0.3584 0.7644; neighbours 1 Si at 1.62 Å, 1 Ta at 1.97 Å, 1 Na at 2.50 Å
O ×4 at 0.3499 0.0807 0.7660; neighbours 1 Si at 1.63 Å, 1 Ta at 1.95 Å, 1 Na at 2.34 Å
O ×4 at 0.2304 0.3085 0.7472; neighbours 1 S at 1.49 Å, 1 Ta at 2.08 Å, 1 Na at 2.65 Å
Volume 252.5 Å³ per formula unit, formation energy -1159 kcal/mol

### HoRuGe
Space group Pnma (No. 62), 12 atoms in the conventional cell
Cell: a = 6.964 Å, b = 4.360 Å, c = 7.170 Å
Ho ×4 at 0.4877 0.7500 0.6911; neighbours 6 Ru at 2.91–3.43 Å, 6 Ge at 3.01–3.26 Å, 6 Ho at 3.51–4.36 Å
Ge ×4 at 0.7972 0.7500 0.3934; neighbours 4 Ru at 2.51–2.56 Å, 6 Ho at 3.01–3.26 Å
Ru ×4 at 0.8446 0.2500 0.5635; neighbours 4 Ge at 2.51–2.56 Å, 6 Ho at 2.91–3.43 Å, 2 Ru at 3.20 Å
Volume 54.4 Å³ per formula unit, formation energy -54 kcal/mol

### Mn4P3O12
Space group Pnnm (No. 58), 76 atoms in the conventional cell
Cell: a = 9.826 Å, b = 16.036 Å, c = 6.266 Å
Mn ×4 at 0.5526 0.5929 0.5000; neighbours 5 O at 1.91–2.12 Å
Mn ×4 at 0.9915 0.6397 0.5000; neighbours 6 O at 2.00–2.33 Å
Mn ×8 at 0.7653 0.7987 0.2537; neighbours 6 O at 2.08–2.32 Å
P ×4 at 0.2158 0.5323 0.5000; neighbours 4 O at 1.49–1.58 Å
P ×4 at 0.4740 0.7779 0.5000; neighbours 4 O at 1.51–1.61 Å
P ×4 at 0.0581 0.8422 0.5000; neighbours 4 O at 1.52–1.58 Å
O ×4 at 0.3747 0.5177 0.5000; neighbours 1 P at 1.58 Å, 2 Mn at 1.91–2.12 Å
O ×4 at 0.8453 0.5530 0.5000; neighbours 1 P at 1.49 Å, 1 Mn at 2.00 Å
O ×4 at 0.4224 0.6828 0.5000; neighbours 1 P at 1.61 Å, 3 Mn at 1.93–2.24 Å
O ×4 at 0.1338 0.7554 0.5000; neighbours 1 P at 1.58 Å, 3 Mn at 2.22–2.32 Å
O ×4 at 0.6294 0.7719 0.5000; neighbours 1 P at 1.53 Å, 2 Mn at 2.09 Å
O ×4 at 0.9037 0.8243 0.5000; neighbours 1 P at 1.54 Å, 2 Mn at 2.10 Å
O ×8 at 0.1752 0.5866 0.3078; neighbours 1 P at 1.54 Å, 2 Mn at 2.08–2.33 Å
O ×8 at 0.0965 0.8890 0.2970; neighbours 1 P at 1.52 Å, 1 Mn at 1.93 Å
O ×8 at 0.4144 0.8120 0.2957; neighbours 1 P at 1.51 Å, 2 Mn at 2.15–2.32 Å
Volume 246.8 Å³ per formula unit, formation energy -1054 kcal/mol